# Reaction energies between solids at 0 K (computed)

3 MgSe + Lu2Te3 ⟶ 3 MgTe + Lu2Se3   -0.03 ± 0.3 eV
MgBr2 + BaS ⟶ MgS + BaBr2   -1.03 ± 0.11 eV
K2O + ZnCl2 ⟶ 2 KCl + ZnO   -4.73 ± 0.1 eV
K3N + GaBr3 ⟶ 3 KBr + GaN   -11.46 ± 0.3 eV

* * *

# MgG2Se4, G = La, Pr, Pm, Ho and Er, space group Fd-3m (No. 227) (±0.03 eV per atom)

compound  a (Å)   volume per formula unit (Å³)  energy of formation (eV per formula unit)
MgLa2Se4  12.030  217.6                         -13.65
MgPr2Se4  11.856  208.3                         -13.43
MgPm2Se4  11.767  203.7                         -13.73
MgHo2Se4  11.544  192.3                         -13.83
MgEr2Se4  11.518  191.0                         -13.90

* * *

# Reaction energies between solids at 0 K

MgSe + CdBr2 -> MgBr2 + CdSe
Formation energies (eV): MgSe -3.044; CdBr2 -3.164; MgBr2 -5.306; CdSe -1.506.
ΔE = 1×(-5.306) + 1×(-1.506) − 1×(-3.044) − 1×(-3.164) ≈ -0.60 ± 0.15 eV

2 NaCl + K2Se -> Na2Se + 2 KCl
Formation energies (eV): NaCl -4.28; K2Se -3.84; Na2Se -3.80; KCl -4.53.
ΔE = 1×(-3.80) + 2×(-4.53) − 2×(-4.28) − 1×(-3.84) = -0.46 ± 0.2 eV

3 ZnS + 2 GaI3 -> 3 ZnI2 + Ga2S3
Formation energies (eV): ZnS -2.093; GaI3 -2.330; ZnI2 -2.251; Ga2S3 -4.337.
ΔE = 3×(-2.251) + 1×(-4.337) − 3×(-2.093) − 2×(-2.330) ≈ -0.15 ± 0.3 eV

MgI2 + BaO -> MgO + BaI2
Formation energies (eV): MgI2 -3.81; BaO -5.73; MgO -6.26; BaI2 -6.32.
ΔE = 1×(-6.26) + 1×(-6.32) − 1×(-3.81) − 1×(-5.73) = -3.04 ± 0.08 eV

2 CaTe + HfF4 -> 2 CaF2 + HfTe2
Formation energies (eV): CaTe -3.79; HfF4 -20.12; CaF2 -12.78; HfTe2 -2.97.
ΔE = 2×(-12.78) + 1×(-2.97) − 2×(-3.79) − 1×(-20.12) = -0.83 ± 0.3 eV

3 ZnSe + 2 ScI3 -> 3 ZnI2 + Sc2Se3
Formation energies (eV): ZnSe -1.846; ScI3 -5.196; ZnI2 -2.251; Sc2Se3 -9.849.
ΔE = 3×(-2.251) + 1×(-9.849) − 3×(-1.846) − 2×(-5.196) ≈ -0.67 ± 0.4 eV

3 CdCl2 + Lu2Se3 -> 3 CdSe + 2 LuCl3
Formation energies (eV): CdCl2 -4.09; Lu2Se3 -10.60; CdSe -1.51; LuCl3 -9.88.
ΔE = 3×(-1.51) + 2×(-9.88) − 3×(-4.09) − 1×(-10.60) = -1.42 ± 0.4 eV

3 MgI2 + 2 LaBr3 -> 3 MgBr2 + 2 LaI3
Formation energies (eV): MgI2 -3.808; LaBr3 -9.172; MgBr2 -5.306; LaI3 -6.978.
ΔE = 3×(-5.306) + 2×(-6.978) − 3×(-3.808) − 2×(-9.172) ≈ -0.11 ± 0.12 eV

Y2Te3 + 2 LuF3 -> 2 YF3 + Lu2Te3
Formation energies (eV): Y2Te3 -8.413; LuF3 -17.445; YF3 -17.974; Lu2Te3 -7.888.
ΔE = 2×(-17.974) + 1×(-7.888) − 1×(-8.413) − 2×(-17.445) ≈ -0.53 ± 0.4 eV

Li3N + 3 AgCl -> 3 LiCl + Ag3N
Formation energies (eV): Li3N -1.7393; AgCl -1.3210; LiCl -4.2497; Ag3N 3.3027.
ΔE = 3×(-4.2497) + 1×(3.3027) − 1×(-1.7393) − 3×(-1.3210) ≈ -3.74 ± 0.3 eV

* * *

# Bond lengths by coordination number

bond	neighbours	average length, median (Å)	average length, middle 80% (Å)	crystals	example
Mg–Se	4	2.56	2.53–2.71	60	MgLu2Se4
Ca–Se	4	2.75	2.73–2.80	11	CaCoSe2
Sr–Se	4	2.85	2.84–2.88	9	SrCu3AlSe4
Ba–Se	4	2.97	2.96–3.72	9	BaCu3GaSe4

* * *

| bond | neighbours | average length, median (Å) | average length, middle 80% (Å) | crystals | example |
| --- | --- | --- | --- | --- | --- |
| Mg–Se | 6 | 2.71 | 2.69–2.77 | 46 | MgErSe3 |
| Ca–Se | 6 | 2.95 | 2.92–3.01 | 8 | CaPbSe2 |
| Sr–Se | 6 | 3.10 | 3.03–3.11 | 6 | SrEuSe2 |

* * *

# Reaction energies between solids at 0 K

3 MgSe + Nd2S3 = 3 MgS + Nd2Se3   −0.26 ± 0.3 eV
2 SrBr2 + ZrF4 = 2 SrF2 + ZrBr4   1.85 ± 0.08 eV
6 RbF + Lu2Te3 = 3 Rb2Te + 2 LuF3   −2.89 ± 0.5 eV
3 SrSe + Ga2Te3 = 3 SrTe + Ga2Se3   0.49 ± 0.3 eV
3 BaTe + 2 GaCl3 = 3 BaCl2 + Ga2Te3   −5.51 ± 0.4 eV
Na2S + ZnBr2 = 2 NaBr + ZnS   −2.28 ± 0.14 eV
3 Ag2S + Nd2Te3 = 3 Ag2Te + Nd2S3   −3.59 ± 0.4 eV
2 Rb2Se + HfF4 = 4 RbF + HfSe2   −0.11 ± 0.3 eV
3 MgF2 + Lu2Te3 = 3 MgTe + 2 LuF3   1.60 ± 0.4 eV
SrS + BaF2 = SrF2 + BaS   −0.12 ± 0.11 eV

* * *

# Lowest-energy products of mixtures of solids, 0 K

MgSe + Na2Se: no products of lower energy found

9 UTe3 + 16 In → 4 In4Te3 + 3 U3Te5
Formation energies (kcal/mol): UTe3 -78; In 0; In4Te3 -56; U3Te5 -207.
ΔE = 4×(-56) + 3×(-207) − 9×(-78) − 16×(0) = -143 ± 40 kcal/mol

Mg3N2 + CeN: no products of lower energy found

* * *

# MgQSe3, Q = Ce, Pm, Sm, Tb, Dy, Ho, Er and Tm, space group R-3 (No. 148) (±0.7 kcal/mol per atom)

{"compound": "MgCeSe3", "a (Å)": "7.034", "c (Å)": "18.459", "energy of formation (kcal/mol)": "-178"}
{"compound": "MgPmSe3", "a (Å)": "7.167", "c (Å)": "17.816", "energy of formation (kcal/mol)": "-163"}
{"compound": "MgSmSe3", "a (Å)": "7.136", "c (Å)": "17.862", "energy of formation (kcal/mol)": "-161"}
{"compound": "MgTbSe3", "a (Å)": "7.030", "c (Å)": "18.050", "energy of formation (kcal/mol)": "-163"}
{"compound": "MgDySe3", "a (Å)": "7.027", "c (Å)": "17.971", "energy of formation (kcal/mol)": "-165"}
{"compound": "MgHoSe3", "a (Å)": "7.014", "c (Å)": "17.921", "energy of formation (kcal/mol)": "-165"}
{"compound": "MgErSe3", "a (Å)": "6.995", "c (Å)": "17.918", "energy of formation (kcal/mol)": "-166"}
{"compound": "MgTmSe3", "a (Å)": "6.959", "c (Å)": "17.979", "energy of formation (kcal/mol)": "-164"}

* * *

# MgR2Se4, R = Sc, Y and La, space group Pca2_1 (No. 29) (±3 kJ/mol per atom)

compound  a (Å)   b (Å)  c (Å)   R–Se distance (Å)  formation energy from the elements (kJ/mol)
MgSc2Se4  12.629  7.461  12.871  2.64               -1204
MgY2Se4   13.116  7.806  13.255  2.77               -1347
MgLa2Se4  13.672  8.206  13.573  2.90               -1360

* * *

# Selenides of Mg (±0.7 kcal/mol per atom of the compound)

| compound | Se per Mg | formation energy per Mg (kcal/mol) | formation energy per Se (kcal/mol) |
| --- | --- | --- | --- |
| MgSe | 1.00 | -70 | -70 |
| MgSe2 | 2.00 | -73 | -37 |

MgSe + Se → MgSe2: -3 ± 3 kcal/mol, or -3 per Se